## Relaxed crystal structures (calculated, from a machine-learned potential, ±0.03 eV per atom)

BaZnSnF7
Space group P1 (No. 1), 40 atoms in the conventional cell
Cell: a = 5.634 Å, b = 9.842 Å, c = 10.561 Å, α = 90.01 °, β = 90.04 °, γ = 91.61 °
Ba ×1 at 0.2451 0.4961 0.6521; neighbours 10 F at 2.53–3.37 Å
Ba ×1 at 0.7329 0.0041 0.1819; neighbours 12 F at 2.62–3.29 Å
Ba ×1 at 0.7315 0.5041 0.3180; neighbours 12 F at 2.62–3.29 Å
Ba ×1 at 0.2452 0.9963 0.8478; neighbours 10 F at 2.53–3.37 Å
Zn ×1 at 0.6973 0.8048 0.5999; neighbours 5 F at 1.89–2.22 Å
Zn ×1 at 0.3041 0.7030 0.1261; neighbours 6 F at 1.93–2.20 Å
Zn ×1 at 0.6977 0.3049 0.9003; neighbours 5 F at 1.89–2.22 Å
Zn ×1 at 0.3026 0.2025 0.3739; neighbours 6 F at 1.93–2.20 Å
Sn ×1 at 0.2150 0.8250 0.4113; neighbours 5 F at 2.16–2.47 Å
Sn ×1 at 0.7994 0.1697 0.6047; neighbours 6 F at 1.93–2.03 Å
Sn ×1 at 0.2153 0.3252 0.0888; neighbours 5 F at 2.17–2.46 Å
Sn ×1 at 0.8001 0.6699 0.8952; neighbours 6 F at 1.93–2.03 Å
F ×1 at 0.1108 0.1397 0.5292; neighbours 1 Sn at 1.96 Å, 1 Zn at 2.05 Å
F ×1 at 0.4250 0.3995 0.8510; neighbours 1 Zn at 1.89 Å, 1 Ba at 2.53 Å
F ×1 at 0.5286 0.7493 0.2657; neighbours 1 Zn at 1.99 Å, 1 Sn at 2.47 Å, 2 Ba at 2.76–2.87 Å
F ×1 at 0.5043 0.1950 0.6938; neighbours 1 Sn at 1.93 Å, 2 Ba at 2.91–3.37 Å
F ×1 at 0.8495 0.3579 0.5500; neighbours 1 Sn at 1.95 Å, 2 Ba at 2.79–2.93 Å
F ×1 at 0.2387 0.5257 0.2073; neighbours 1 Zn at 1.97 Å, 1 Sn at 2.34 Å, 2 Ba at 3.02–3.09 Å
F ×1 at 0.0393 0.7784 0.2335; neighbours 1 Zn at 2.03 Å, 1 Sn at 2.16 Å, 2 Ba at 2.90–3.29 Å
F ×1 at 0.0566 0.1253 0.0403; neighbours 1 Sn at 2.20 Å, 2 Ba at 2.62–2.64 Å
F ×1 at 0.4243 0.8992 0.6489; neighbours 1 Zn at 1.89 Å, 1 Ba at 2.53 Å
F ×1 at 0.5051 0.6950 0.8057; neighbours 1 Sn at 1.93 Å, 2 Ba at 2.91–3.37 Å
F ×1 at 0.1111 0.6400 0.9713; neighbours 1 Sn at 1.96 Å, 1 Zn at 2.05 Å
F ×1 at 0.8490 0.8797 0.4493; neighbours 1 Zn at 1.94 Å, 1 Sn at 2.18 Å, 1 Ba at 3.15 Å
F ×1 at 0.9494 0.7357 0.7308; neighbours 1 Sn at 2.03 Å, 1 Zn at 2.11 Å, 2 Ba at 3.04–3.26 Å
F ×1 at 0.3942 0.8708 0.0426; neighbours 1 Zn at 1.93 Å, 2 Ba at 2.55–2.72 Å
F ×1 at 0.0564 0.6250 0.4595; neighbours 1 Sn at 2.20 Å, 2 Ba at 2.62 Å
F ×1 at 0.8495 0.8582 0.9496; neighbours 1 Sn at 1.95 Å, 2 Ba at 2.79–2.93 Å
F ×1 at 0.9485 0.2357 0.7692; neighbours 1 Sn at 2.03 Å, 1 Zn at 2.11 Å, 2 Ba at 3.04–3.26 Å
F ×1 at 0.8484 0.3800 0.0511; neighbours 1 Zn at 1.94 Å, 1 Sn at 2.19 Å, 1 Ba at 3.15 Å
F ×1 at 0.5846 0.6314 0.5405; neighbours 1 Zn at 1.91 Å, 2 Ba at 2.58–2.80 Å
F ×1 at 0.6288 0.6164 0.0475; neighbours 1 Sn at 1.94 Å, 1 Zn at 2.20 Å, 1 Ba at 3.12 Å
F ×1 at 0.5844 0.1316 0.9596; neighbours 1 Zn at 1.91 Å, 2 Ba at 2.58–2.80 Å
F ×1 at 0.0388 0.2791 0.2664; neighbours 1 Zn at 2.03 Å, 1 Sn at 2.17 Å, 2 Ba at 2.90–3.29 Å
F ×1 at 0.3940 0.3701 0.4574; neighbours 1 Zn at 1.93 Å, 2 Ba at 2.55–2.72 Å
F ×1 at 0.8526 0.9930 0.6847; neighbours 1 Sn at 1.96 Å, 1 Zn at 2.22 Å, 1 Ba at 2.80 Å
F ×1 at 0.8536 0.4931 0.8153; neighbours 1 Sn at 1.96 Å, 1 Zn at 2.22 Å, 1 Ba at 2.80 Å
F ×1 at 0.2333 0.0255 0.2932; neighbours 1 Zn at 1.97 Å, 1 Sn at 2.34 Å, 2 Ba at 3.06 Å
F ×1 at 0.6282 0.1159 0.4522; neighbours 1 Sn at 1.94 Å, 1 Zn at 2.20 Å, 1 Ba at 3.12 Å
F ×1 at 0.5265 0.2482 0.2341; neighbours 1 Zn at 1.99 Å, 1 Sn at 2.46 Å, 2 Ba at 2.75–2.88 Å
Volume 146.3 Å³ per formula unit, formation energy -30.68 eV per formula unit

BaTaF7
Space group Pa-3 (No. 205), 72 atoms in the conventional cell
Cell: a = 9.842 Å
Ba ×4 at 0.5000 0.5000 0.5000; neighbours 14 F at 2.71–3.18 Å
Ba ×4 at 0.5000 0.0000 0.5000; neighbours 12 F at 2.76–2.83 Å
Ta ×8 at 0.2237 0.2237 0.2237; neighbours 7 F at 1.92–2.00 Å
F ×24 at 0.1011 0.3657 0.2758; neighbours 1 Ta at 1.92 Å, 2 Ba at 2.76–3.18 Å
F ×24 at 0.9467 0.8825 0.7435; neighbours 1 Ta at 2.00 Å, 2 Ba at 2.71–2.83 Å
F ×8 at 0.6635 0.8365 0.1635; neighbours 1 Ta at 1.92 Å, 1 Ba at 2.79 Å
Volume 119.2 Å³ per formula unit, formation energy -33.81 eV per formula unit